## KMn2O4 polymorphs (computed, machine-learned potential, ±5 kJ/mol)

1) P2_1/m, 92.9 Å³ per formula unit, relative energy 0.0 kJ/mol; a = 2.974 Å, b = 12.483 Å, c = 5.012 Å, β = 93.2 °
   K: 6 O at 2.66–2.69 Å
   Mn: 6 O at 1.88–2.18 Å
   O: 3 Mn at 1.88–2.18 Å, 1 to 2 K at 2.66–2.69 Å

2) P-1, 92.9 Å³ per formula unit, relative energy 0.2 kJ/mol; a = 2.975 Å, b = 5.011 Å, c = 6.462 Å, α = 104.8 °, β = 91.3 °, γ = 93.2 °
   K: 6 O at 2.66–2.70 Å
   Mn: 6 O at 1.88–2.18 Å
   O: 3 Mn at 1.88–2.18 Å, 1 to 2 K at 2.66–2.70 Å

3) C2/m, 87.1 Å³ per formula unit, relative energy 0.7 kJ/mol; a = 14.053 Å, b = 2.855 Å, c = 9.681 Å, β = 116.2 °
   K: 8 O at 2.62–3.07 Å
   Mn: 5 to 6 O at 1.87–2.09 Å
   O: 2 to 3 Mn at 1.87–2.09 Å, 1 to 4 K at 2.62–3.07 Å

4) P1, 93.3 Å³ per formula unit, relative energy 5.4 kJ/mol; a = 2.916 Å, b = 6.515 Å, c = 10.206 Å, α = 80.4 °, β = 88.5 °, γ = 77.4 °
   K: 6 O at 2.65–2.74 Å
   Mn: 6 O at 1.87–2.23 Å
   O: 3 Mn at 1.87–2.23 Å, 1 to 2 K at 2.65–2.74 Å

5) P1, 92.2 Å³ per formula unit, relative energy 7.7 kJ/mol; a = 2.920 Å, b = 6.427 Å, c = 10.186 Å, α = 97.3 °, β = 91.6 °, γ = 103.0 °
   K: 6 O at 2.62–2.86 Å
   Mn: 6 O at 1.86–2.21 Å
   O: 3 Mn at 1.86–2.21 Å, 1 to 2 K at 2.62–2.86 Å

* * *

## Relaxed crystal structure (±0.05 eV/atom)

KMnN2
Space group Pbca (No. 61), 64 atoms in the conventional cell
Cell: a = 5.643 Å, b = 11.351 Å, c = 15.216 Å
K ×8 at 0.2440 0.5005 0.4334; neighbours 10 N at 2.92–3.44 Å
K ×8 at 0.3680 0.7535 0.3047; neighbours 8 N at 2.82–3.48 Å
Mn ×8 at 0.7438 0.5029 0.3156; neighbours 4 N at 1.73 Å
Mn ×8 at 0.8278 0.7536 0.4422; neighbours 4 N at 1.74–1.77 Å
N ×8 at 0.1335 0.7547 0.4680; neighbours 2 Mn at 1.75–1.77 Å, 3 K at 2.82–3.00 Å
N ×8 at 0.7567 0.8822 0.3860; neighbours 2 Mn at 1.74 Å, 5 K at 2.91–3.31 Å
N ×8 at 0.7719 0.6321 0.3761; neighbours 2 Mn at 1.74 Å, 5 K at 2.88–3.44 Å
N ×8 at 0.5197 0.9984 0.2431; neighbours 2 Mn at 1.73 Å, 5 K at 3.00–3.48 Å
Volume 60.9 Å³ per formula unit, formation energy -0.119 eV/atom

* * *

## Solid-state reactions, energies at 0 K

4 K3N + 3 ZrS2 -> 6 K2S + Zr3N4   -608 ± 20 kcal/mol
K2Te + Ag2Se -> K2Se + Ag2Te   -5 ± 4 kcal/mol
3 K2S + Sc2Te3 -> 3 K2Te + Sc2S3   -76 ± 10 kcal/mol
AlBr3 + GaF3 -> AlF3 + GaBr3   -61 ± 1.3 kcal/mol
6 CsI + Sc2O3 -> 3 Cs2O + 2 ScI3   476 ± 7 kcal/mol
3 CdO + La2Se3 -> 3 CdSe + La2O3   -83 ± 8 kcal/mol